Crystal structures (calculated, machine-learned potential, ±0.7 kcal/mol per atom)

### Li3Mn3TeO8
Space group P2/c (No. 13), 30 atoms in the conventional cell
Cell: a = 6.024 Å, b = 6.219 Å, c = 10.242 Å, β = 123.64 °
Li ×2 at 0.0000 0.5000 0.0000; neighbours 6 O at 2.10–2.44 Å
Li ×2 at 0.0000 0.0000 0.5000; neighbours 6 O at 2.12–2.22 Å
Li ×2 at 0.5000 0.2408 0.2500; neighbours 6 O at 2.10–2.20 Å
Mn ×2 at 0.5000 0.0000 0.0000; neighbours 6 O at 1.89–2.24 Å
Mn ×2 at 0.5000 0.5000 0.5000; neighbours 6 O at 2.15–2.23 Å
Mn ×2 at 0.0000 0.2486 0.7500; neighbours 6 O at 2.13–2.22 Å
Te ×2 at 0.0000 0.2528 0.2500; neighbours 6 O at 1.91–1.93 Å
O ×4 at 0.2826 0.7773 0.4965; neighbours 3 Mn at 1.89–2.15 Å, 3 Li at 2.17–2.44 Å
O ×4 at 0.7659 0.9674 0.7412; neighbours 1 Te at 1.93 Å, 2 Mn at 2.08–2.22 Å, 2 Li at 2.10–2.22 Å
O ×4 at 0.7809 0.4711 0.2551; neighbours 1 Te at 1.91 Å, 2 Li at 2.10–2.20 Å, 2 Mn at 2.20 Å
O ×4 at 0.2121 0.2505 0.4747; neighbours 1 Te at 1.92 Å, 2 Li at 2.12 Å, 2 Mn at 2.23 Å
Volume 159.7 Å³ per formula unit, formation energy −676 kcal/mol

---

### Ba3InIr2O9
Space group P6_3/mmc (No. 194), 30 atoms in the conventional cell
Cell: a = 5.794 Å, c = 14.324 Å
Ba ×4 at 0.6667 0.3333 0.5875; neighbours 12 O at 2.90–2.94 Å
Ba ×2 at 0.0000 0.0000 0.7500; neighbours 12 O at 2.90–2.94 Å
In ×2 at 0.0000 0.0000 0.5000; neighbours 6 O at 2.11 Å
Ir ×4 at 0.6667 0.3333 0.1628; neighbours 6 O at 1.96–2.02 Å, 1 Ir at 2.50 Å
O ×6 at 0.0178 0.5089 0.7500; neighbours 2 Ir at 2.02 Å, 4 Ba at 2.90–2.92 Å
O ×12 at 0.3458 0.1729 0.0844; neighbours 1 Ir at 1.96 Å, 1 In at 2.11 Å, 4 Ba at 2.90–2.94 Å
Volume 208.2 Å³ per formula unit, formation energy −695 kcal/mol

---

### Ca2B5BrO9
Space group Pnn2 (No. 34), 68 atoms in the conventional cell
Cell: a = 11.224 Å, b = 11.370 Å, c = 6.249 Å
Ca ×4 at 0.0370 0.7525 0.7910; neighbours 6 O at 2.37–2.65 Å, 2 Br at 2.89–3.06 Å
Ca ×4 at 0.2453 0.5332 0.4586; neighbours 6 O at 2.43–2.90 Å, 2 Br at 2.94–2.99 Å
B ×4 at 0.3192 0.7727 0.5993; neighbours 4 O at 1.43–1.48 Å
B ×4 at 0.0153 0.2335 0.3355; neighbours 3 O at 1.35 Å
B ×4 at 0.7529 0.5270 0.9999; neighbours 3 O at 1.35–1.38 Å
B ×4 at 0.7236 0.3058 0.9591; neighbours 4 O at 1.46–1.48 Å
B ×4 at 0.7072 0.6923 0.7727; neighbours 4 O at 1.44–1.50 Å
Br ×2 at 0.0000 0.0000 0.8685; neighbours 4 Ca at 2.89–2.94 Å
Br ×2 at 0.5000 0.0000 0.1332; neighbours 4 Ca at 2.99–3.06 Å
O ×4 at 0.7194 0.5618 0.8006; neighbours 2 B at 1.36–1.50 Å, 1 Ca at 2.43 Å
O ×4 at 0.2024 0.7884 0.0456; neighbours 2 B at 1.44–1.46 Å, 2 Ca at 2.48–2.90 Å
O ×4 at 0.3060 0.7475 0.3757; neighbours 2 B at 1.43–1.45 Å, 2 Ca at 2.58–2.65 Å
O ×4 at 0.2820 0.8931 0.6567; neighbours 2 B at 1.38–1.48 Å, 1 Ca at 2.49 Å
O ×4 at 0.0510 0.2610 0.1346; neighbours 2 B at 1.35–1.48 Å, 1 Ca at 2.37 Å
O ×4 at 0.2479 0.1870 0.2288; neighbours 2 B at 1.47 Å, 2 Ca at 2.43–2.56 Å
O ×4 at 0.3994 0.2694 0.8964; neighbours 2 B at 1.36–1.49 Å, 1 Ca at 2.57 Å
O ×4 at 0.9047 0.7861 0.4955; neighbours 2 B at 1.36–1.48 Å, 1 Ca at 2.40 Å
O ×4 at 0.7406 0.9143 0.5690; neighbours 2 B at 1.35–1.47 Å, 1 Ca at 2.51 Å
Volume 199.4 Å³ per formula unit, formation energy −1148 kcal/mol